# Crystal structure (calculated, ±5 kJ/mol per atom)

### Pr2Co17
Space group R-3m (No. 166), 57 atoms in the conventional cell
Cell: a = 8.362 Å, c = 12.182 Å
Pr ×6 at 0.3333 0.6667 0.3224
Co ×9 at 0.1667 0.3333 0.8333
Co ×18 at 0.2855 0.0000 0.0000
Co ×18 at 0.1640 0.3279 0.1789
Co ×6 at 0.3333 0.6667 0.5710
Volume 245.9 Å³ per formula unit, formation energy -108 kJ/mol
Same arrangement of atoms: Nd2Co17, Pr2Fe17, Nd2Fe17, Sm2Co17

# Crystal structures (±0.05 eV per atom)

### KCuFeP2O8
Space group P2_1/c (No. 14), 52 atoms in the conventional cell
Cell: a = 7.914 Å, b = 9.905 Å, c = 9.053 Å, β = 116.31 °
K ×4 at 0.3450 0.3648 0.4255
Fe ×4 at 0.2708 0.6259 0.7573
Cu ×4 at 0.9215 0.6205 0.0524
P ×4 at 0.9862 0.6592 0.3579
P ×4 at 0.6185 0.4122 0.8498
O ×4 at 0.8414 0.7642 0.8928
O ×4 at 0.0414 0.7469 0.2416
O ×4 at 0.8904 0.5369 0.2417
O ×4 at 0.1558 0.6148 0.5115
O ×4 at 0.5992 0.3687 0.0029
O ×4 at 0.5981 0.2920 0.7382
O ×4 at 0.4683 0.5142 0.7450
O ×4 at 0.8143 0.4768 0.8983
Volume 159.0 Å³ per formula unit, formation energy -28.69 eV per formula unit

---

### NpSeO5
Space group P2_1/m (No. 11), 14 atoms in the conventional cell
Cell: a = 4.222 Å, b = 9.244 Å, c = 5.404 Å, β = 93.44 °
Np ×2 at 0.0000 0.5000 0.5000
Se ×2 at 0.6038 0.2500 0.8123
O ×2 at 0.9822 0.2500 0.7181
O ×4 at 0.4996 0.3949 0.6312
O ×4 at 0.9826 0.4066 0.2163
Volume 105.3 Å³ per formula unit, formation energy -14.60 eV per formula unit

---

### Na2H4P2N2O5
Space group C2/c (No. 15), 120 atoms in the conventional cell
Cell: a = 22.115 Å, b = 5.109 Å, c = 15.570 Å, β = 134.10 °
Na ×8 at 0.4041 0.1571 0.8956
Na ×8 at 0.2455 0.9271 0.5947
P ×8 at 0.1189 0.0375 0.3116
P ×8 at 0.9457 0.1632 0.0779
H ×8 at 0.0126 0.7664 0.1555
H ×8 at 0.1061 0.4383 0.3672
H ×8 at 0.3266 0.7139 0.8429
H ×8 at 0.2495 0.3842 0.7124
N ×8 at 0.0255 0.9607 0.1756
N ×8 at 0.0986 0.2433 0.3718
O ×8 at 0.3284 0.3134 0.6997
O ×8 at 0.1541 0.7890 0.3826
O ×8 at 0.9777 0.4137 0.0718
O ×8 at 0.3837 0.5066 0.9645
O ×8 at 0.2932 0.8575 0.7861
Volume 157.9 Å³ per formula unit, formation energy -23.88 eV per formula unit

---

### Li4FeW2TeO12
Space group P1 (No. 1), 20 atoms in the conventional cell
Cell: a = 5.059 Å, b = 5.367 Å, c = 7.379 Å, α = 85.46 °, β = 89.79 °, γ = 89.93 °
Li ×1 at 0.9946 0.5953 0.2731
Li ×1 at 0.5055 0.0596 0.8032
Li ×1 at 0.0043 0.5930 0.8030
Li ×1 at 0.4927 0.9427 0.2095
Fe ×1 at 0.9977 0.0134 0.9995
Te ×1 at 0.5041 0.5056 0.5073
W ×1 at 0.0079 0.0155 0.5008
W ×1 at 0.4945 0.4967 0.0068
O ×1 at 0.6900 0.8058 0.4249
O ×1 at 0.8765 0.9868 0.7350
O ×1 at 0.6695 0.1882 0.0522
O ×1 at 0.8263 0.3215 0.4335
O ×1 at 0.1986 0.3168 0.9329
O ×1 at 0.6390 0.4890 0.7495
O ×1 at 0.3671 0.5024 0.2546
O ×1 at 0.7971 0.6812 0.0536
O ×1 at 0.1829 0.6767 0.5641
O ×1 at 0.3100 0.7967 0.9408
O ×1 at 0.1148 0.9809 0.2605
O ×1 at 0.3269 0.1747 0.5664
Volume 199.7 Å³ per formula unit, formation energy -39.95 eV per formula unit

---

### Mg2Ag
Space group I4/mmm (No. 139), 6 atoms in the conventional cell
Cell: a = 3.354 Å, c = 10.265 Å
Mg ×4 at 0.0000 0.0000 0.1512
Ag ×2 at 0.5000 0.5000 0.0000
Volume 57.7 Å³ per formula unit, formation energy -0.39 eV per formula unit

---

### Li9Co5Mn2O16
Space group Cm (No. 8), 64 atoms in the conventional cell
Cell: a = 14.837 Å, b = 2.802 Å, c = 12.532 Å, β = 91.86 °
Li ×2 at 0.5684 0.0000 0.2128
Li ×2 at 0.6861 0.0000 0.5466
Li ×2 at 0.8106 0.0000 0.9349
Li ×2 at 0.9361 0.0000 0.3201
Li ×2 at 0.5673 0.5000 0.6713
Li ×2 at 0.6877 0.5000 0.0771
Li ×2 at 0.8109 0.5000 0.4360
Li ×2 at 0.9357 0.5000 0.8021
Li ×2 at 0.6262 0.5000 0.3766
Mn ×2 at 0.9974 0.0000 0.0091
Mn ×2 at 0.6267 0.0000 0.8701
Co ×2 at 0.7522 0.5000 0.7424
Co ×2 at 0.8703 0.5000 0.1269
Co ×2 at 0.5027 0.0000 0.4950
Co ×2 at 0.7469 0.0000 0.2551
Co ×2 at 0.8784 0.0000 0.6234
O ×2 at 0.5809 0.0000 0.0378
O ×2 at 0.7252 0.0000 0.3962
O ×2 at 0.8386 0.0000 0.7701
O ×2 at 0.9574 0.0000 0.1488
O ×2 at 0.5849 0.5000 0.5238
O ×2 at 0.7139 0.5000 0.8942
O ×2 at 0.8351 0.5000 0.2688
O ×2 at 0.9653 0.5000 0.6470
O ×2 at 0.5238 0.0000 0.3548
O ×2 at 0.6671 0.0000 0.7128
O ×2 at 0.7856 0.0000 0.1015
O ×2 at 0.9146 0.0000 0.4805
O ×2 at 0.5357 0.5000 0.8590
O ×2 at 0.6641 0.5000 0.2250
O ×2 at 0.7926 0.5000 0.6022
O ×2 at 0.9114 0.5000 0.9779
Volume 260.4 Å³ per formula unit, formation energy -58.73 eV per formula unit